# Polymorphs of LiVSiCO7 (computed, machine-learned potential, ±1.7 kcal/mol)

A) P2_1, 138.3 Å³ per formula unit, relative energy 0.9 kcal/mol; a = 5.487 Å, b = 6.239 Å, c = 8.106 Å, β = 94.4 °
   Li: 4 O at 1.92–2.04 Å
   V: 6 O at 1.76–1.99 Å
   Si: 4 O at 1.60–1.65 Å
   C: 3 O at 1.22–1.32 Å
   O: 0 to 1 C at 1.22–1.32 Å, 0 to 1 Li at 1.92–2.04 Å, 0 to 1 V at 1.76–1.99 Å, 0 to 1 Si at 1.60–1.65 Å
B) P2_1/m, 130.2 Å³ per formula unit, relative energy 0.0 kcal/mol; a = 5.160 Å, b = 6.241 Å, c = 8.147 Å, β = 96.9 °
   Li: 4 O at 1.94–2.10 Å
   V: 6 O at 1.73–2.00 Å
   Si: 4 O at 1.61–1.65 Å
   C: 3 O at 1.22–1.33 Å
   O: 0 to 1 C at 1.22–1.33 Å, 0 to 1 Li at 1.94–2.10 Å, 0 to 1 V at 1.73–2.00 Å, 0 to 1 Si at 1.61–1.65 Å

# Polymorphs of LiVSiO4 (±5 kJ/mol)

a) P6_3, 106.9 Å³ per formula unit, relative energy 98.0 kJ/mol
   Li: 3 O at 1.86 Å
   V: 4 O at 1.82–1.91 Å
   Si: 4 O at 1.61–1.63 Å
   O: 1 Si at 1.61–1.63 Å, 1 V at 1.82–1.91 Å, 0 to 1 Li at 1.86 Å

b) Pc, 86.9 Å³ per formula unit, relative energy 70.4 kJ/mol
   Li: 4 O at 1.92–2.02 Å
   V: 4 O at 1.88–1.91 Å
   Si: 4 O at 1.62–1.64 Å
   O: 1 Si at 1.62–1.64 Å, 1 V at 1.88–1.91 Å, 1 Li at 1.92–2.02 Å

c) R-3, 84.3 Å³ per formula unit, relative energy 77.7 kJ/mol
   Li: 4 O at 1.93–2.12 Å
   V: 4 O at 1.84–1.95 Å
   Si: 4 O at 1.60–1.66 Å
   O: 0 to 2 V at 1.84–1.95 Å, 1 Li at 1.93–2.12 Å, 0 to 2 Si at 1.60–1.66 Å

d) P4_322, 63.0 Å³ per formula unit, relative energy 13.6 kJ/mol
   Li: 6 O at 1.96–2.14 Å
   V: 6 O at 1.94–2.05 Å
   Si: 4 O at 1.63–1.67 Å
   O: 1 Si at 1.63–1.67 Å, 1 to 2 V at 1.94–2.05 Å, 1 to 2 Li at 1.96–2.14 Å

e) P-1, 73.4 Å³ per formula unit, relative energy 61.3 kJ/mol
   Li: 3 to 4 O at 1.99–2.26 Å
   V: 6 O at 1.90–2.16 Å
   Si: 4 O at 1.59–1.66 Å
   O: 1 Si at 1.59–1.66 Å, 1 to 2 V at 1.90–2.16 Å, 0 to 2 Li at 1.99–2.26 Å

f) Pna2_1, 85.5 Å³ per formula unit, relative energy 81.8 kJ/mol
   Li: 4 O at 1.96–2.02 Å
   V: 4 O at 1.90 Å
   Si: 4 O at 1.62 Å
   O: 1 Si at 1.62 Å, 1 V at 1.90 Å, 1 Li at 1.96–2.02 Å

g) Cmcm, 67.1 Å³ per formula unit, relative energy 0.0 kJ/mol
   Li: 4 O at 1.89–2.05 Å
   V: 6 O at 1.93–2.08 Å
   Si: 4 O at 1.60–1.66 Å
   O: 1 Si at 1.60–1.66 Å, 1 Li at 1.89–2.05 Å, 1 to 2 V at 1.93–2.08 Å

h) I-4, 85.5 Å³ per formula unit, relative energy 92.2 kJ/mol
   Li: 4 O at 2.03 Å
   V: 4 O at 1.90 Å
   Si: 4 O at 1.63 Å
   O: 1 Si at 1.63 Å, 1 V at 1.90 Å, 1 Li at 2.03 Å